## Relaxed crystal structures (calculated, machine-learned potential, ±0.05 eV per atom)

### LiAlC2N4
Space group Pbcn (No. 60), 32 atoms in the conventional cell
Cell: a = 9.168 Å, b = 6.358 Å, c = 5.356 Å
Li ×4; neighbours 6 N at 2.21–2.27 Å
Al ×4; neighbours 6 N at 1.98–2.01 Å
C ×8; neighbours 2 N at 1.20–1.24 Å
N ×8; neighbours 1 C at 1.20 Å, 1 Al at 1.98 Å, 2 Li at 2.21–2.24 Å
N ×8; neighbours 1 C at 1.24 Å, 2 Al at 1.99–2.01 Å, 1 Li at 2.27 Å
Volume 78.1 Å³ per formula unit, formation energy -4.66 eV per formula unit

### Li2AlCPO7
Space group P2_1/m (No. 11), 24 atoms in the conventional cell
Cell: a = 4.917 Å, b = 6.121 Å, c = 8.248 Å, β = 94.21 °
Li ×4; neighbours 5 O at 1.95–2.21 Å
Al ×2; neighbours 6 O at 1.82–2.01 Å
P ×2; neighbours 4 O at 1.52–1.54 Å
C ×2; neighbours 3 O at 1.25–1.31 Å
O ×2; neighbours 1 C at 1.25 Å, 2 Li at 1.95 Å
O ×2; neighbours 1 C at 1.29 Å, 1 Al at 2.01 Å, 2 Li at 2.07 Å
O ×2; neighbours 1 C at 1.31 Å, 1 Al at 1.94 Å, 2 Li at 2.11 Å
O ×4; neighbours 1 P at 1.52 Å, 1 Al at 1.85 Å, 1 Li at 2.17 Å
O ×2; neighbours 1 P at 1.54 Å, 1 Al at 1.85 Å, 2 Li at 2.21 Å
O ×2; neighbours 1 P at 1.54 Å, 1 Al at 1.82 Å
Volume 123.8 Å³ per formula unit, formation energy -30.63 eV per formula unit

### LiSc2Al2C2O2
Space group R3m (No. 160), 27 atoms in the conventional cell
Cell: a = 3.235 Å, c = 39.644 Å
Li ×3; neighbours 1 Al at 2.36 Å, 3 C at 2.51 Å, 3 Sc at 3.54 Å
Sc ×3; neighbours 3 C at 2.30 Å, 3 Al at 2.85 Å, 6 Sc at 3.23 Å, 3 Li at 3.54 Å
Sc ×3; neighbours 6 O at 2.07–2.17 Å
Al ×3; neighbours 1 O at 1.79 Å, 3 C at 2.03 Å, 3 Sc at 2.85 Å
Al ×3; neighbours 1 O at 1.91 Å, 3 C at 1.99 Å, 1 Li at 2.36 Å
C ×3; neighbours 3 Al at 1.99 Å, 3 Li at 2.51 Å
C ×3; neighbours 3 Al at 2.03 Å, 3 Sc at 2.30 Å
O ×3; neighbours 1 Al at 1.91 Å, 3 Sc at 2.07 Å
O ×3; neighbours 1 Al at 1.79 Å, 3 Sc at 2.17 Å
Volume 119.7 Å³ per formula unit, formation energy -12.88 eV per formula unit

### Lu3AlC
Space group Pm-3m (No. 221), 5 atoms in the conventional cell
Cell: a = 4.730 Å
Lu ×3; neighbours 2 C at 2.36 Å, 8 Lu at 3.34 Å, 4 Al at 3.34 Å
Al ×1; neighbours 12 Lu at 3.34 Å
C ×1; neighbours 6 Lu at 2.36 Å
Volume 105.8 Å³ per formula unit, formation energy -2.79 eV per formula unit
Same arrangement of atoms: CdCo3N, Co3AlC, Ce3AlO, Mn3GaC

### LuAl3C3
Space group P6_3/mmc (No. 194), 14 atoms in the conventional cell
Cell: a = 3.383 Å, c = 17.031 Å
Lu ×2; neighbours 6 C at 2.49 Å, 6 Al at 2.98 Å, 6 Lu at 3.38 Å
Al ×4; neighbours 4 C at 2.01–2.08 Å, 3 Al at 2.80 Å, 3 Lu at 2.98 Å
Al ×2; neighbours 3 C at 1.95 Å, 6 Al at 2.80 Å
C ×4; neighbours 3 Al at 2.08 Å, 3 Lu at 2.49 Å
C ×2; neighbours 5 Al at 1.95–2.01 Å
Volume 84.4 Å³ per formula unit, formation energy -3.65 eV per formula unit
Same arrangement of atoms: YbAl3C3, GdAl3C3, HoAl3C3, ErAl3C3

### Mg14AlC
Space group P1 (No. 1), 16 atoms in the conventional cell
Cell: a = 6.258 Å, b = 6.267 Å, c = 10.437 Å, α = 81.74 °, β = 81.18 °, γ = 60.06 °
Mg ×1; neighbours 10 Mg at 3.09–3.31 Å, 2 Al at 3.13 Å
Mg ×1; neighbours 1 C at 2.17 Å, 10 Mg at 3.08–3.30 Å
Mg ×1; neighbours 10 Mg at 3.08–3.28 Å, 2 Al at 3.11–3.15 Å
Mg ×1; neighbours 1 C at 2.17 Å, 10 Mg at 3.06–3.27 Å
Mg ×1; neighbours 10 Mg at 3.06–3.24 Å, 2 Al at 3.12–3.15 Å
Mg ×1; neighbours 1 C at 2.17 Å, 10 Mg at 3.07–3.32 Å
Mg ×1; neighbours 10 Mg at 3.10–3.18 Å, 1 Al at 3.10 Å
Mg ×1; neighbours 1 C at 2.20 Å, 10 Mg at 3.06–3.21 Å, 1 Al at 3.12 Å
Mg ×1; neighbours 1 Al at 3.01 Å, 11 Mg at 3.07–3.30 Å
Mg ×1; neighbours 1 C at 2.20 Å, 10 Mg at 3.06–3.21 Å, 1 Al at 3.16 Å
Mg ×1; neighbours 10 Mg at 3.09–3.20 Å, 1 Al at 3.16 Å
Mg ×1; neighbours 1 Al at 3.01 Å, 11 Mg at 3.06–3.32 Å
Mg ×1; neighbours 11 Mg at 3.11–3.31 Å
Mg ×1; neighbours 1 C at 2.20 Å, 11 Mg at 3.06–3.28 Å
Al ×1; neighbours 12 Mg at 3.01–3.16 Å
C ×1; neighbours 6 Mg at 2.17–2.20 Å
Volume 349.4 Å³ per formula unit, formation energy 1.63 eV per formula unit

## Relaxed crystal structures (±0.05 eV/atom)

Mg6AlC
Space group Amm2 (No. 38), 16 atoms in the conventional cell
Cell: a = 3.533 Å, b = 8.542 Å, c = 9.953 Å
Mg ×4 at 0.0000 0.7424 0.6438
Mg ×4 at 0.5000 0.8325 0.3826
Mg ×2 at 0.5000 0.0000 0.6676
Mg ×2 at 0.5000 0.0000 0.1219
Al ×2 at 0.0000 0.0000 0.8897
C ×2 at 0.0000 0.0000 0.2674
Volume 150.2 Å³ per formula unit, formation energy 0.290 eV/atom

MgAl2C2
Space group P-3m1 (No. 164), 5 atoms in the conventional cell
Cell: a = 3.366 Å, c = 5.767 Å
Mg ×1 at 0.0000 0.0000 0.0000
Al ×2 at 0.6667 0.3333 0.3502
C ×2 at 0.3333 0.6667 0.2697
Volume 56.6 Å³ per formula unit, formation energy -0.237 eV/atom
Same arrangement of atoms: UCu2As2, SrCd2As2, YbZn2As2, EuCd2P2